Crystal structures (computed, from a machine-learned potential, ±0.7 kcal/mol per atom)

CoO2
Space group Cmce (No. 64), 12 atoms in the conventional cell
Cell: a = 2.807 Å, b = 4.833 Å, c = 8.728 Å
Co ×4; neighbours 6 O at 1.86 Å
O ×8; neighbours 3 Co at 1.86 Å
Volume 29.6 Å³ per formula unit, formation energy -62 kcal/mol

---

CoO2
Space group P1 (No. 1), 90 atoms in the conventional cell
Cell: a = 10.134 Å, b = 10.141 Å, c = 10.214 Å, α = 85.96 °, β = 85.86 °, γ = 88.94 °
Co: neighbours 4 to 6 O at 1.70–2.49 Å, 0 to 1 Co at 2.50 Å
O: neighbours 0 to 1 O at 1.21–1.46 Å, 0 to 4 Co at 1.70–2.49 Å
Volume 34.8 Å³ per formula unit, formation energy -49 kcal/mol

---

CoO2
Space group C2/m (No. 12), 6 atoms in the conventional cell
Cell: a = 26.741 Å, b = 2.631 Å, c = 3.577 Å, β = 90.92 °
Co ×2; neighbours 4 O at 1.78 Å
O ×4; neighbours 2 Co at 1.78 Å
Volume 125.8 Å³ per formula unit, formation energy -28 kcal/mol

---

CoO2
Space group P6_3/mmc (No. 194), 6 atoms in the conventional cell
Cell: a = 2.855 Å, c = 11.274 Å
Co ×2; neighbours 2 O at 1.59 Å
O ×4; neighbours 1 Co at 1.59 Å
Volume 39.8 Å³ per formula unit, formation energy 20 kcal/mol

---

Co7O12
Space group C2 (No. 5), 38 atoms in the conventional cell
Cell: a = 4.804 Å, b = 8.361 Å, c = 9.342 Å, β = 99.69 °
Co ×2; neighbours 6 O at 1.86–1.94 Å
Co ×4; neighbours 6 O at 1.83–2.29 Å
Co ×2; neighbours 6 O at 1.84–1.87 Å
Co ×2; neighbours 6 O at 1.86–1.94 Å
Co ×2; neighbours 6 O at 1.83–1.87 Å
Co ×2; neighbours 6 O at 1.87–1.92 Å
O ×4; neighbours 3 Co at 1.84–2.04 Å
O ×4; neighbours 4 Co at 1.86–2.29 Å
O ×4; neighbours 3 Co at 1.83–1.87 Å
O ×4; neighbours 4 Co at 1.86–2.08 Å
O ×4; neighbours 3 Co at 1.83–1.93 Å
O ×4; neighbours 4 Co at 1.87–2.06 Å
Volume 184.9 Å³ per formula unit, formation energy -433 kcal/mol

---

Co9O13
Space group C2/m (No. 12), 44 atoms in the conventional cell
Cell: a = 9.348 Å, b = 2.850 Å, c = 17.003 Å, β = 98.31 °
Co ×2; neighbours 6 O at 1.93 Å
Co ×4; neighbours 6 O at 1.84–2.00 Å
Co ×4; neighbours 6 O at 1.78–2.18 Å
Co ×4; neighbours 6 O at 1.77–2.40 Å
Co ×4; neighbours 5 O at 1.73–2.12 Å
O ×2; neighbours 6 Co at 2.00–2.40 Å
O ×4; neighbours 2 Co at 1.73–1.77 Å
O ×4; neighbours 5 Co at 1.93–2.27 Å
O ×4; neighbours 3 Co at 1.84–1.88 Å
O ×4; neighbours 3 Co at 1.78–1.93 Å
O ×4; neighbours 5 Co at 1.93–2.12 Å
O ×4; neighbours 5 Co at 1.93–2.18 Å
Volume 224.1 Å³ per formula unit, formation energy -508 kcal/mol